Crystal structures (calculated, machine-learned potential, ±0.05 eV per atom)

NdSi2
Space group I4_1/amd (No. 141), 12 atoms in the conventional cell, origin choice 2
Cell: a = 4.182 Å, c = 13.659 Å
Nd ×4 at 0.0000 0.2500 0.8750; neighbours 12 Si at 3.08–3.18 Å, 8 Nd at 4.00–4.18 Å
Si ×8 at 0.5000 0.2500 0.2097; neighbours 3 Si at 2.31–2.36 Å, 6 Nd at 3.08–3.18 Å
Volume 59.7 Å³ per formula unit, formation energy -2.02 eV per formula unit
Same arrangement of atoms: LaSi2, SrSi2, ThGa2, EuSi2

TiVRu2
Space group Fm-3m (No. 225), 16 atoms in the conventional cell
Cell: a = 6.053 Å
Ti ×4 at 0.0000 0.5000 0.5000; neighbours 8 Ru at 2.62 Å, 6 V at 3.03 Å
V ×4 at 0.0000 0.0000 0.5000; neighbours 8 Ru at 2.62 Å, 6 Ti at 3.03 Å
Ru ×8 at 0.7500 0.2500 0.2500; neighbours 4 V at 2.62 Å, 4 Ti at 2.62 Å, 6 Ru at 3.03 Å
Volume 55.4 Å³ per formula unit, formation energy -2.03 eV per formula unit
Same arrangement of atoms: SmAg2Tl, TiCo2Ge, MgAg2In, NbFe2Ga

Na6CaTa5Si6P3O36
Space group Cc (No. 9), 228 atoms in the conventional cell
Cell: a = 15.400 Å, b = 8.833 Å, c = 22.224 Å, β = 90.17 °
Na ×4 at 0.5017 0.8825 0.7581; neighbours 8 O at 2.21–3.00 Å
Na ×4 at 0.8129 0.8017 0.7603; neighbours 8 O at 2.32–2.99 Å
Na ×4 at 0.6595 0.3092 0.4069; neighbours 8 O at 2.44–2.75 Å
Na ×4 at 0.9785 0.0098 0.4994; neighbours 6 O at 2.40–2.79 Å
Na ×4 at 0.8240 0.5044 0.1646; neighbours 6 O at 2.27–2.66 Å
Na ×4 at 0.6780 0.0768 0.8399; neighbours 7 O at 2.41–2.94 Å
Ca ×4 at 0.8250 0.5156 0.3112; neighbours 6 O at 2.19–2.50 Å
Ta ×4 at 0.5035 0.5023 0.6400; neighbours 6 O at 1.90–2.03 Å
Ta ×4 at 0.5001 0.4945 0.3563; neighbours 6 O at 1.93–2.02 Å
Ta ×4 at 0.8383 0.5031 0.0203; neighbours 6 O at 1.91–2.08 Å
Ta ×4 at 0.6662 0.9930 0.9848; neighbours 6 O at 1.92–2.00 Å
Ta ×4 at 0.6680 0.0001 0.6881; neighbours 6 O at 1.90–2.11 Å
Si ×4 at 0.6429 0.6503 0.7487; neighbours 4 O at 1.57–1.65 Å
Si ×4 at 0.8315 0.2041 0.4149; neighbours 4 O at 1.58–1.64 Å
Si ×4 at 0.9821 0.6395 0.4126; neighbours 4 O at 1.56–1.67 Å
Si ×4 at 0.5183 0.1350 0.0889; neighbours 4 O at 1.60–1.64 Å
Si ×4 at 0.6710 0.7040 0.0824; neighbours 4 O at 1.59–1.65 Å
Si ×4 at 0.8109 0.1459 0.0855; neighbours 4 O at 1.60–1.66 Å
P ×4 at 0.8581 0.1328 0.7450; neighbours 4 O at 1.49–1.56 Å
P ×4 at 0.5091 0.2199 0.7467; neighbours 4 O at 1.51–1.55 Å
P ×4 at 0.6847 0.6483 0.4185; neighbours 4 O at 1.50–1.56 Å
O ×4 at 0.9003 0.0488 0.6932; neighbours 1 P at 1.52 Å, 1 Ta at 2.03 Å, 1 Na at 2.97 Å
O ×4 at 0.5163 0.3161 0.6901; neighbours 1 P at 1.52 Å, 1 Ta at 2.00 Å
O ×4 at 0.5726 0.6112 0.6962; neighbours 1 Si at 1.63 Å, 1 Ta at 1.90 Å, 1 Na at 2.97 Å
O ×4 at 0.5906 0.3889 0.3115; neighbours 1 Si at 1.65 Å, 1 Ta at 1.95 Å, 2 Na at 2.47–3.00 Å
O ×4 at 0.5125 0.6753 0.3023; neighbours 1 P at 1.54 Å, 1 Ta at 2.01 Å
O ×4 at 0.9045 0.9199 0.3039; neighbours 1 P at 1.56 Å, 1 Ta at 1.99 Å, 1 Na at 2.99 Å
O ×4 at 0.7266 0.6610 0.3580; neighbours 1 P at 1.50 Å, 1 Ca at 2.24 Å, 1 Na at 2.47 Å
O ×4 at 0.8015 0.2949 0.3572; neighbours 1 Si at 1.58 Å, 1 Ca at 2.23 Å, 2 Na at 2.32–2.46 Å
O ×4 at 0.9499 0.5843 0.3497; neighbours 1 Si at 1.56 Å, 1 Ca at 2.19 Å, 1 Na at 2.21 Å
O ×4 at 0.9176 0.3980 0.9692; neighbours 1 Si at 1.64 Å, 1 Ta at 1.91 Å
O ×4 at 0.8466 0.6881 0.9741; neighbours 1 Si at 1.64 Å, 1 Ta at 1.94 Å
O ×4 at 0.7347 0.4482 0.9641; neighbours 1 P at 1.53 Å, 1 Ta at 2.08 Å, 1 Na at 2.75 Å
O ×4 at 0.5830 0.0906 0.0358; neighbours 1 Si at 1.60 Å, 1 Ta at 1.92 Å
O ×4 at 0.6526 0.7960 0.0211; neighbours 1 Si at 1.61 Å, 1 Ta at 1.93 Å, 1 Na at 2.71 Å
O ×4 at 0.7629 0.0475 0.0348; neighbours 1 Si at 1.60 Å, 1 Ta at 1.92 Å
O ×4 at 0.7547 0.8844 0.6480; neighbours 1 Si at 1.66 Å, 1 Ta at 1.91 Å, 1 Na at 2.75 Å
O ×4 at 0.6764 0.1749 0.6385; neighbours 1 Si at 1.65 Å, 1 Ta at 1.90 Å
O ×4 at 0.5644 0.9231 0.6514; neighbours 1 Si at 1.64 Å, 1 Ta at 1.91 Å, 1 Na at 2.59 Å
O ×4 at 0.9105 0.9124 0.5905; neighbours 1 Si at 1.62 Å, 1 Ta at 1.97 Å, 1 Na at 2.44 Å
O ×4 at 0.5905 0.4133 0.5907; neighbours 1 Si at 1.63 Å, 1 Ta at 1.90 Å, 1 Na at 2.79 Å
O ×4 at 1.0000 0.1838 0.5904; neighbours 1 Si at 1.63 Å, 1 Ta at 1.95 Å, 1 Na at 2.56 Å
O ×4 at 0.5945 0.5689 0.4127; neighbours 1 P at 1.56 Å, 1 Ta at 2.02 Å, 2 Na at 2.51–2.68 Å
O ×4 at 0.9204 0.1053 0.4065; neighbours 1 Si at 1.63 Å, 1 Ta at 1.93 Å, 1 Na at 2.40 Å
O ×4 at 0.9933 0.8277 0.4119; neighbours 1 Si at 1.67 Å, 1 Ta at 1.93 Å, 2 Na at 2.54–2.57 Å
O ×4 at 0.7342 0.4246 0.2391; neighbours 1 Si at 1.57 Å, 1 Ca at 2.27 Å, 2 Na at 2.27–2.38 Å
O ×4 at 0.9265 0.3715 0.2449; neighbours 1 P at 1.51 Å, 3 Na at 2.35–2.65 Å, 1 Ca at 2.50 Å
O ×4 at 0.8625 0.6993 0.2373; neighbours 1 P at 1.49 Å, 2 Na at 2.31–2.43 Å, 1 Ca at 2.38 Å
O ×4 at 0.9265 0.5506 0.0801; neighbours 1 Si at 1.61 Å, 1 Ta at 1.94 Å, 1 Na at 2.49 Å
O ×4 at 0.7586 0.6089 0.0776; neighbours 1 Si at 1.59 Å, 1 Ta at 2.00 Å, 1 Na at 2.36 Å
O ×4 at 0.8099 0.3230 0.0696; neighbours 1 Si at 1.60 Å, 1 Ta at 1.98 Å, 1 Na at 2.66 Å
O ×4 at 0.5797 0.9244 0.9253; neighbours 1 Si at 1.63 Å, 1 Ta at 1.97 Å, 2 Na at 2.44–2.78 Å
O ×4 at 0.7522 0.9150 0.9274; neighbours 1 Si at 1.64 Å, 1 Ta at 1.97 Å, 2 Na at 2.48–2.67 Å
O ×4 at 0.6691 0.1914 0.9411; neighbours 1 P at 1.52 Å, 1 Ta at 2.00 Å, 1 Na at 2.47 Å
O ×4 at 0.7641 0.0712 0.7496; neighbours 1 P at 1.55 Å, 1 Ta at 2.11 Å, 2 Na at 2.41–2.51 Å
O ×4 at 0.5896 0.1151 0.7500; neighbours 1 P at 1.55 Å, 1 Ta at 2.10 Å, 2 Na at 2.44–2.47 Å
O ×4 at 0.6538 0.8366 0.7495; neighbours 1 Si at 1.65 Å, 1 Ta at 2.00 Å, 3 Na at 2.38–2.94 Å
Volume 755.8 Å³ per formula unit, formation energy -166.81 eV per formula unit

MgMn3SbO8
Space group P-1 (No. 2), 13 atoms in the conventional cell
Cell: a = 5.892 Å, b = 5.932 Å, c = 5.940 Å, α = 91.80 °, β = 117.58 °, γ = 117.70 °
Mg ×1 at 0.5000 0.5000 0.0000; neighbours 6 O at 2.06–2.15 Å
Mn ×1 at 0.5000 0.5000 0.5000; neighbours 6 O at 1.92–2.29 Å
Mn ×1 at 0.0000 0.5000 0.0000; neighbours 6 O at 1.92–1.94 Å
Mn ×1 at 0.5000 0.0000 0.5000; neighbours 6 O at 2.14–2.28 Å
Sb ×1 at 0.0000 0.0000 0.0000; neighbours 6 O at 1.97–2.00 Å
O ×2 at 0.4334 0.6859 0.2402; neighbours 3 Mn at 1.92–2.14 Å, 1 Mg at 2.06 Å
O ×2 at 0.0147 0.2570 0.7880; neighbours 2 Mn at 1.94–2.28 Å, 1 Sb at 2.00 Å, 1 Mg at 2.14 Å
O ×2 at 0.4494 0.2427 0.2429; neighbours 2 Mn at 1.94–2.15 Å, 1 Sb at 1.99 Å, 1 Mg at 2.15 Å
O ×2 at 0.0163 0.7452 0.7955; neighbours 2 Mn at 1.92–2.29 Å, 1 Sb at 1.97 Å
Volume 154.7 Å³ per formula unit, formation energy -26.00 eV per formula unit

Li4Cu3TeO8
Space group R-3m (No. 166), 48 atoms in the conventional cell
Cell: a = 6.025 Å, c = 14.215 Å
Li ×3 at 0.0000 0.0000 0.5000; neighbours 6 O at 2.29 Å
Li ×9 at 0.1667 0.3333 0.8333; neighbours 6 O at 2.06–2.28 Å
Cu ×9 at 0.8333 0.6667 0.6667; neighbours 6 O at 1.96–2.17 Å
Te ×3 at 0.6667 0.3333 0.3333; neighbours 6 O at 1.93 Å
O ×6 at 0.0000 0.0000 0.7297; neighbours 3 Cu at 1.96 Å, 3 Li at 2.28 Å
O ×18 at 0.8151 0.6302 0.4139; neighbours 1 Te at 1.93 Å, 3 Li at 2.06–2.29 Å, 2 Cu at 2.17 Å
Volume 148.9 Å³ per formula unit, formation energy -23.57 eV per formula unit
Same arrangement of atoms: Li4Fe3TeO8, Li4Ni3TeO8, Li4Cu3FeO8, Li4Cr3TiO8

KTl2GaF6
Space group Fm-3m (No. 225), 40 atoms in the conventional cell
Cell: a = 8.736 Å
K ×4 at 0.5000 0.0000 0.0000; neighbours 6 F at 2.48 Å
Tl ×8 at 0.2500 0.7500 0.7500
Ga ×4 at 0.5000 0.5000 0.0000; neighbours 6 F at 1.88 Å
F ×24 at 0.7157 0.5000 0.0000; neighbours 1 Ga at 1.88 Å, 1 K at 2.48 Å
Volume 166.7 Å³ per formula unit, formation energy -25.40 eV per formula unit
Same arrangement of atoms: Li2CuGaF6